Crystal structures (calculated, from a machine-learned potential, ±3 kJ/mol per atom)

### MgV3O6
Space group P1 (No. 1), 10 atoms in the conventional cell
Cell: a = 5.056 Å, b = 5.091 Å, c = 5.150 Å, α = 103.15 °, β = 115.32 °, γ = 103.11 °
Mg ×1 at 0.4857 0.6119 0.4802
V ×1 at 0.0217 0.0105 0.0198
V ×1 at 0.8038 0.4753 0.1464
V ×1 at 0.1609 0.5120 0.8097
O ×1 at 0.1945 0.7558 0.2074
O ×1 at 0.6064 0.7151 0.9198
O ×1 at 0.9377 0.7278 0.6078
O ×1 at 0.4191 0.3078 0.0864
O ×1 at 0.0764 0.3043 0.3776
O ×1 at 0.8102 0.2419 0.8036
Volume 108.5 Å³ per formula unit, formation energy -2465 kJ/mol

---

### MgV4O10
Space group P-1 (No. 2), 15 atoms in the conventional cell
Cell: a = 4.897 Å, b = 5.248 Å, c = 7.745 Å, α = 101.97 °, β = 108.30 °, γ = 99.66 °
Mg ×1 at 0.5000 0.0000 0.5000
V ×2 at 0.6525 0.5974 0.7064
V ×2 at 0.8291 0.7790 0.1802
O ×2 at 0.6528 0.3564 0.4531
O ×2 at 0.8884 0.9378 0.6848
O ×2 at 0.3163 0.2189 0.0517
O ×2 at 0.5488 0.7484 0.2778
O ×2 at 0.0294 0.4865 0.8086
Volume 179.0 Å³ per formula unit, formation energy -3623 kJ/mol

---

### MgV2O4
Space group Pbcm (No. 57), 28 atoms in the conventional cell
Cell: a = 2.870 Å, b = 9.560 Å, c = 9.721 Å
Mg ×4 at 0.2274 0.8654 0.2500
V ×8 at 0.7393 0.6188 0.4277
O ×8 at 0.2601 0.4765 0.1152
O ×4 at 0.2189 0.7500 0.0000
O ×4 at 0.7223 0.7875 0.7500
Volume 66.7 Å³ per formula unit, formation energy -1808 kJ/mol